Relaxed crystal structures (calculated, ±0.7 kcal/mol per atom)

### K3IrF6
Space group R-3m (No. 166), 30 atoms in the conventional cell
Cell: a = 10.291 Å, c = 8.546 Å
K ×9; neighbours 6 F at 2.61–2.77 Å
Ir ×3; neighbours 6 F at 2.01 Å
F ×18; neighbours 1 Ir at 2.01 Å, 3 K at 2.61–2.77 Å
Volume 261.2 Å³ per formula unit, formation energy -550 kcal/mol
Same arrangement of atoms: K3CrF6, K3AsF6, K3OsF6, K3RuF6

---

### K3IrF6
Space group C2/m (No. 12), 20 atoms in the conventional cell
Cell: a = 8.167 Å, b = 10.329 Å, c = 6.594 Å, β = 111.24 °
K ×2; neighbours 6 F at 2.61–2.76 Å
K ×4; neighbours 6 F at 2.61–2.76 Å
Ir ×2; neighbours 6 F at 2.01 Å
F ×8; neighbours 1 Ir at 2.01 Å, 3 K at 2.61–2.76 Å
F ×4; neighbours 1 Ir at 2.01 Å, 3 K at 2.62–2.76 Å
Volume 259.3 Å³ per formula unit, formation energy -550 kcal/mol

---

### K2NaIrF6
Space group Fm-3m (No. 225), 40 atoms in the conventional cell
Cell: a = 8.349 Å
K ×8; neighbours 12 F at 2.95 Å
Na ×4; neighbours 6 F at 2.18 Å
Ir ×4; neighbours 6 F at 2.00 Å
F ×24; neighbours 1 Ir at 2.00 Å, 1 Na at 2.18 Å, 4 K at 2.95 Å
Volume 145.5 Å³ per formula unit, formation energy -576 kcal/mol
Same arrangement of atoms: Ba2LuUO6, Sr2TbSeO6, Ba2ZnTeO6, Rb2YInI6

---

### RbK2IrF6
Space group Fm-3m (No. 225), 40 atoms in the conventional cell
Cell: a = 9.087 Å
K ×8; neighbours 12 F at 3.22 Å
Rb ×4; neighbours 6 F at 2.55 Å
Ir ×4; neighbours 6 F at 2.00 Å
F ×24; neighbours 1 Ir at 2.00 Å, 1 Rb at 2.55 Å, 4 K at 3.22 Å
Volume 187.6 Å³ per formula unit, formation energy -550 kcal/mol
Same arrangement of atoms: Cs2TlAlH6, Sr2TbCrO6, Ba2NdWO6, K2NaCrCl6